# Crystal structures (computed, machine-learned potential, ±0.05 eV per atom)

### ZrRhGe
Space group Pnma (No. 62), 12 atoms in the conventional cell
Cell: a = 6.582 Å, b = 3.977 Å, c = 7.526 Å
Zr ×4; neighbours 6 Ge at 2.81–3.61 Å, 6 Rh at 2.92–3.13 Å, 6 Zr at 3.41–3.98 Å
Ge ×4; neighbours 4 Rh at 2.48–2.53 Å, 6 Zr at 2.81–3.61 Å
Rh ×4; neighbours 4 Ge at 2.48–2.53 Å, 6 Zr at 2.92–3.13 Å, 2 Rh at 2.94 Å
Volume 49.2 Å³ per formula unit, formation energy -3.09 eV per formula unit

### LiBiB2O5
Space group C2 (No. 5), 18 atoms in the conventional cell
Cell: a = 6.105 Å, b = 8.894 Å, c = 3.802 Å, β = 94.24 °
Li ×2; neighbours 4 O at 1.93–2.04 Å
Bi ×2; neighbours 6 O at 2.22–2.66 Å
B ×4; neighbours 3 O at 1.37–1.39 Å
O ×4; neighbours 1 B at 1.37 Å, 1 Li at 1.93 Å, 2 Bi at 2.35–2.66 Å
O ×4; neighbours 1 B at 1.37 Å, 1 Li at 2.04 Å, 1 Bi at 2.22 Å
O ×2; neighbours 2 B at 1.39 Å
Volume 103.0 Å³ per formula unit, formation energy -19.87 eV per formula unit

### Nd4Sc3Fe25B2
Space group Cmm2 (No. 35), 136 atoms in the conventional cell
Cell: a = 12.618 Å, b = 12.678 Å, c = 12.192 Å
Nd ×4; neighbours 2 Sc at 3.07–3.09 Å, 14 Fe at 3.09–3.31 Å, 2 B at 3.40 Å, 2 Nd at 3.77 Å
Nd ×4; neighbours 15 Fe at 3.00–3.31 Å, 1 Sc at 3.14 Å, 2 B at 3.38 Å, 2 Nd at 3.81 Å
Nd ×4; neighbours 1 B at 2.94 Å, 15 Fe at 3.04–3.43 Å, 1 Sc at 3.21 Å, 3 Nd at 3.64–3.77 Å
Nd ×4; neighbours 1 B at 2.91 Å, 14 Fe at 3.10–3.44 Å, 2 Sc at 3.13–3.15 Å, 3 Nd at 3.61–3.81 Å
Sc ×4; neighbours 12 Fe at 2.72–2.83 Å, 2 Nd at 3.07–3.13 Å
Sc ×4; neighbours 12 Fe at 2.70–2.85 Å, 2 Nd at 3.14–3.21 Å
Sc ×4; neighbours 12 Fe at 2.70–2.83 Å, 2 Nd at 3.09–3.15 Å
Fe ×4; neighbours 8 Fe at 2.43–2.68 Å, 1 Sc at 2.82 Å, 3 Nd at 3.25–3.27 Å
Fe ×4; neighbours 6 Fe at 2.46–2.63 Å, 3 Sc at 2.70–2.78 Å, 3 Nd at 3.31–3.36 Å
Fe ×4; neighbours 6 Fe at 2.47–2.63 Å, 3 Sc at 2.70–2.77 Å, 3 Nd at 3.24–3.43 Å
Fe ×4; neighbours 7 Fe at 2.43–2.75 Å, 2 Sc at 2.72 Å, 3 Nd at 3.19–3.36 Å
Fe ×8; neighbours 9 Fe at 2.44–2.65 Å, 1 Sc at 2.73 Å, 2 Nd at 3.10–3.22 Å
Fe ×8; neighbours 8 Fe at 2.46–2.62 Å, 2 Sc at 2.71 Å, 2 Nd at 3.13–3.32 Å
Fe ×8; neighbours 8 Fe at 2.47–2.63 Å, 2 Sc at 2.71 Å, 2 Nd at 3.09–3.35 Å
Fe ×8; neighbours 9 Fe at 2.43–2.66 Å, 1 Sc at 2.74 Å, 2 Nd at 3.03–3.34 Å
Fe ×8; neighbours 1 B at 2.10 Å, 9 Fe at 2.44–3.02 Å, 1 Sc at 2.82 Å, 2 Nd at 3.04–3.16 Å
Fe ×8; neighbours 1 B at 2.09 Å, 8 Fe at 2.47–3.02 Å, 2 Sc at 2.80 Å, 2 Nd at 3.10–3.12 Å
Fe ×8; neighbours 1 B at 2.09 Å, 8 Fe at 2.47–3.02 Å, 2 Sc at 2.79–2.81 Å, 2 Nd at 3.12 Å
Fe ×8; neighbours 1 B at 2.10 Å, 9 Fe at 2.51–3.02 Å, 1 Sc at 2.79 Å, 2 Nd at 3.05–3.13 Å
Fe ×4; neighbours 8 Fe at 2.48–2.58 Å, 4 Nd at 3.17–3.43 Å
Fe ×4; neighbours 8 Fe at 2.47–2.59 Å, 4 Nd at 3.16–3.44 Å
Fe ×4; neighbours 12 Fe at 2.65–2.81 Å, 2 Nd at 3.00–3.06 Å
Fe ×2; neighbours 2 B at 2.10 Å, 9 Fe at 2.51–2.81 Å, 2 Nd at 3.27 Å
Fe ×2; neighbours 2 B at 2.08 Å, 7 Fe at 2.55–2.71 Å, 2 Sc at 2.83 Å, 2 Nd at 3.31 Å
Fe ×2; neighbours 2 B at 2.09 Å, 7 Fe at 2.54–2.73 Å, 2 Sc at 2.85 Å, 2 Nd at 3.30 Å
Fe ×2; neighbours 2 B at 2.08 Å, 7 Fe at 2.56–2.71 Å, 2 Sc at 2.83 Å, 2 Nd at 3.30 Å
B ×4; neighbours 6 Fe at 2.08–2.10 Å, 3 Nd at 2.94–3.40 Å
B ×4; neighbours 6 Fe at 2.09 Å, 3 Nd at 2.91–3.38 Å
Volume 487.6 Å³ per formula unit, formation energy -1.73 eV per formula unit

### Dy2MnSbO7
Space group Imma (No. 74), 44 atoms in the conventional cell
Cell: a = 7.041 Å, b = 7.375 Å, c = 10.218 Å
Dy ×4; neighbours 8 O at 2.19–2.51 Å
Dy ×4; neighbours 8 O at 2.23–2.52 Å
Mn ×4; neighbours 6 O at 1.95–2.07 Å
Sb ×4; neighbours 6 O at 1.95–2.00 Å
O ×4; neighbours 4 Dy at 2.19–2.23 Å
O ×4; neighbours 2 Sb at 2.00 Å, 2 Dy at 2.51 Å
O ×4; neighbours 2 Mn at 1.95 Å, 2 Dy at 2.52 Å
O ×16; neighbours 1 Sb at 1.95 Å, 1 Mn at 2.07 Å, 2 Dy at 2.44 Å
Volume 132.6 Å³ per formula unit, formation energy -31.45 eV per formula unit

### Mn2OF3
Space group C2/m (No. 12), 48 atoms in the conventional cell
Cell: a = 9.619 Å, b = 6.139 Å, c = 10.672 Å, β = 115.96 °
Mn ×4; neighbours 1 O at 2.02 Å, 5 F at 2.10–2.18 Å
Mn ×8; neighbours 2 O at 1.88 Å, 4 F at 2.00–2.10 Å
Mn ×2; neighbours 4 F at 2.09 Å, 2 O at 2.25 Å
Mn ×2; neighbours 6 F at 2.00–2.10 Å
O ×4; neighbours 3 Mn at 1.88–2.25 Å
O ×4; neighbours 3 Mn at 1.89–2.02 Å
F ×8; neighbours 3 Mn at 2.01–2.10 Å
F ×4; neighbours 3 Mn at 2.10–2.18 Å
F ×4; neighbours 3 Mn at 2.00–2.09 Å
F ×8; neighbours 3 Mn at 2.00–2.11 Å
Volume 70.8 Å³ per formula unit, formation energy -15.70 eV per formula unit

### LiVP2O8
Space group P2_1/c (No. 14), 48 atoms in the conventional cell
Cell: a = 7.510 Å, b = 13.218 Å, c = 6.165 Å, β = 100.67 °
Li ×4; neighbours 3 O at 1.85–2.03 Å
V ×4; neighbours 6 O at 1.60–2.13 Å
P ×4; neighbours 4 O at 1.51–1.58 Å
P ×4; neighbours 4 O at 1.49–1.61 Å
O ×4; neighbours 1 P at 1.51 Å, 1 V at 1.94 Å
O ×4; neighbours 1 V at 1.60 Å, 1 Li at 2.03 Å
O ×4; neighbours 1 P at 1.49 Å, 1 V at 2.13 Å
O ×4; neighbours 1 P at 1.52 Å, 1 V at 1.90 Å
O ×4; neighbours 2 P at 1.58–1.61 Å
O ×4; neighbours 1 P at 1.51 Å, 1 V at 1.90 Å
O ×4; neighbours 1 P at 1.54 Å, 1 V at 1.84 Å
O ×4; neighbours 1 P at 1.50 Å, 2 Li at 1.85 Å
Volume 150.3 Å³ per formula unit, formation energy -29.24 eV per formula unit

### KGaGe3O8
Space group P-1 (No. 2), 26 atoms in the conventional cell
Cell: a = 7.492 Å, b = 7.882 Å, c = 8.280 Å, α = 114.25 °, β = 103.30 °, γ = 103.74 °
K ×2; neighbours 8 O at 2.69–3.00 Å
Ga ×2; neighbours 4 O at 1.81–1.83 Å
Ge ×2; neighbours 4 O at 1.71–1.75 Å
Ge ×2; neighbours 4 O at 1.70–1.75 Å
Ge ×2; neighbours 4 O at 1.71–1.76 Å
O ×2; neighbours 2 Ge at 1.74–1.76 Å, 1 K at 2.69 Å
O ×2; neighbours 1 Ge at 1.71 Å, 1 Ga at 1.82 Å, 1 K at 3.00 Å
O ×2; neighbours 2 Ge at 1.74 Å, 1 K at 2.87 Å
O ×2; neighbours 1 Ge at 1.71 Å, 1 Ga at 1.83 Å, 2 K at 2.81–2.86 Å
O ×2; neighbours 1 Ge at 1.72 Å, 1 Ga at 1.81 Å, 1 K at 2.90 Å
O ×2; neighbours 2 Ge at 1.74 Å
O ×2; neighbours 1 Ge at 1.70 Å, 1 Ga at 1.82 Å, 1 K at 3.00 Å
O ×2; neighbours 2 Ge at 1.74–1.75 Å, 1 K at 2.95 Å
Volume 201.2 Å³ per formula unit, formation energy -27.05 eV per formula unit

### Ba6Nb5S17
Space group P1 (No. 1), 28 atoms in the conventional cell
Cell: a = 8.729 Å, b = 8.854 Å, c = 8.881 Å, α = 83.57 °, β = 84.67 °, γ = 82.56 °
Ba ×1; neighbours 11 S at 3.24–3.60 Å
Ba ×1; neighbours 12 S at 3.36–3.54 Å
Ba ×1; neighbours 11 S at 3.25–3.61 Å
Ba ×1; neighbours 11 S at 3.27–3.55 Å
Ba ×1; neighbours 12 S at 3.25–3.67 Å
Ba ×1; neighbours 11 S at 3.28–3.52 Å
Nb ×1; neighbours 6 S at 2.43–2.52 Å, 1 Nb at 2.86 Å
Nb ×1; neighbours 5 S at 2.28–2.55 Å
Nb ×1; neighbours 6 S at 2.43–2.53 Å, 1 Nb at 2.83 Å
Nb ×1; neighbours 6 S at 2.27–2.82 Å
Nb ×1; neighbours 6 S at 2.42–2.52 Å, 2 Nb at 2.83–2.86 Å
S ×1; neighbours 1 Nb at 2.29 Å, 4 Ba at 3.28–3.44 Å
S ×1; neighbours 2 Nb at 2.45–2.54 Å, 4 Ba at 3.28–3.64 Å
S ×1; neighbours 1 Nb at 2.27 Å, 4 Ba at 3.28–3.47 Å
S ×1; neighbours 2 Nb at 2.43–2.51 Å, 4 Ba at 3.29–3.49 Å
S ×1; neighbours 2 Nb at 2.48–2.59 Å, 4 Ba at 3.24–3.45 Å
S ×1; neighbours 1 Nb at 2.28 Å, 4 Ba at 3.25–3.67 Å
S ×1; neighbours 1 Nb at 2.30 Å, 4 Ba at 3.29–3.43 Å
S ×1; neighbours 2 Nb at 2.47–2.55 Å, 4 Ba at 3.34–3.60 Å
S ×1; neighbours 2 Nb at 2.42–2.48 Å, 4 Ba at 3.33–3.52 Å
S ×1; neighbours 2 Nb at 2.50 Å, 4 Ba at 3.42–3.55 Å
S ×1; neighbours 2 Nb at 2.43–2.82 Å, 4 Ba at 3.28–3.50 Å
S ×1; neighbours 2 Nb at 2.43–2.53 Å, 4 Ba at 3.31–3.47 Å
S ×1; neighbours 1 Nb at 2.32 Å, 4 Ba at 3.25–3.61 Å
S ×1; neighbours 2 Nb at 2.30–2.52 Å, 4 Ba at 3.36–3.56 Å
S ×1; neighbours 2 Nb at 2.43–2.66 Å, 4 Ba at 3.28–3.38 Å
S ×1; neighbours 2 Nb at 2.48 Å, 4 Ba at 3.28–3.43 Å
S ×1; neighbours 2 Nb at 2.46–2.49 Å, 4 Ba at 3.28–3.39 Å
Volume 674.2 Å³ per formula unit, formation energy -47.42 eV per formula unit